# Crystal structures (computed, from a machine-learned potential, ±0.05 eV/atom)

### DyMn6Sn6
Space group P6/mmm (No. 191), 13 atoms in the conventional cell
Cell: a = 5.475 Å, c = 8.966 Å
Dy ×1 at 0.0000 0.0000 0.0000
Mn ×6 at 0.5000 0.0000 0.7522
Sn ×2 at 0.3333 0.6667 0.0000
Sn ×2 at 0.3333 0.6667 0.5000
Sn ×2 at 0.0000 0.0000 0.6637
Volume 232.7 Å³ per formula unit, formation energy -0.243 eV/atom
Same arrangement of atoms: TmMn6Sn6, ErMn6Sn6, YMn6Sn6, SmMn6Sn6

### Ho2MnGe4
Space group Amm2 (No. 38), 14 atoms in the conventional cell
Cell: a = 4.122 Å, b = 4.205 Å, c = 15.459 Å
Ho ×2 at 0.0000 0.5000 0.3965
Ho ×2 at 0.5000 0.0000 0.1019
Mn ×2 at 0.0000 0.5000 0.1936
Ge ×2 at 0.0000 0.5000 0.0420
Ge ×2 at 0.5000 0.0000 0.4328
Ge ×2 at 0.0000 0.0000 0.2601
Ge ×2 at 0.5000 0.5000 0.2592
Volume 134.0 Å³ per formula unit, formation energy -0.605 eV/atom

* * *

# Crystal structure (±5 kJ/mol per atom)

BaH3IO6
Space group P1 (No. 1), 11 atoms in the conventional cell
Cell: a = 4.972 Å, b = 4.973 Å, c = 5.045 Å, α = 98.15 °, β = 100.26 °, γ = 95.85 °
Ba ×1 at 0.9993 0.0056 0.0049; neighbours 12 O at 2.79–3.02 Å
H ×1 at 0.6461 0.9405 0.3798; neighbours 1 O at 1.00 Å
H ×1 at 0.4010 0.6449 0.9332; neighbours 1 O at 0.99 Å
H ×1 at 0.0692 0.3460 0.6102; neighbours 1 O at 1.00 Å
I ×1 at 0.5072 0.4896 0.4886; neighbours 6 O at 1.82–1.97 Å
O ×1 at 0.7563 0.7944 0.4385; neighbours 1 H at 1.00 Å, 1 I at 1.93 Å, 2 Ba at 2.90–2.95 Å
O ×1 at 0.4193 0.7493 0.7837; neighbours 1 H at 0.99 Å, 1 I at 1.97 Å, 2 Ba at 2.86–2.98 Å
O ×1 at 0.7895 0.4268 0.7475; neighbours 1 I at 1.82 Å, 2 Ba at 2.81–2.98 Å
O ×1 at 0.2462 0.5903 0.2342; neighbours 1 I at 1.82 Å, 2 Ba at 2.79–3.02 Å
O ×1 at 0.5723 0.2123 0.2406; neighbours 1 I at 1.82 Å, 2 Ba at 2.82–2.90 Å
O ×1 at 0.2236 0.2402 0.5790; neighbours 1 H at 1.00 Å, 1 I at 1.94 Å, 2 Ba at 2.92–2.94 Å
Volume 120.5 Å³ per formula unit, formation energy -1334 kJ/mol